Relaxed crystal structures (computed, from a machine-learned potential, ±1.2 kcal/mol per atom)

Li2Mn3F10
Space group P-1 (No. 2), 30 atoms in the conventional cell
Cell: a = 5.998 Å, b = 7.866 Å, c = 9.518 Å, α = 107.49 °, β = 107.97 °, γ = 91.35 °
Li ×2 at 0.4520 0.5691 0.8719
Li ×2 at 0.2950 0.4686 0.5723
Mn ×2 at 0.9227 0.5098 0.8261
Mn ×2 at 0.1847 0.0079 0.3672
Mn ×2 at 0.7528 0.0034 0.0025
F ×2 at 0.5028 0.8272 0.9623
F ×2 at 0.9964 0.8183 0.9545
F ×2 at 0.8639 0.2346 0.7154
F ×2 at 0.5905 0.5338 0.7088
F ×2 at 0.1495 0.5400 0.7156
F ×2 at 0.6622 0.9874 0.7977
F ×2 at 0.1347 0.9882 0.7952
F ×2 at 0.2221 0.2478 0.4342
F ×1 at 0.0000 0.0000 0.5000
F ×1 at 0.5000 0.0000 0.5000
F ×2 at 0.2427 0.4997 0.0030
Volume 202.0 Å³ per formula unit, formation energy -979 kcal/mol

Na4V2C4PO16
Space group Fdd2 (No. 43), 216 atoms in the conventional cell
Cell: a = 13.576 Å, b = 13.583 Å, c = 14.208 Å
Na ×16 at 0.2904 0.5075 0.9994
Na ×16 at 0.9940 0.2085 1.0000
V ×16 at 0.1257 0.3741 0.8778
P ×8 at 0.7500 0.2500 0.7358
C ×16 at 0.8396 0.6581 0.6687
C ×16 at 0.5898 0.4071 0.5850
O ×16 at 0.7682 0.6392 0.6121
O ×16 at 0.8166 0.3172 0.6805
O ×16 at 0.8530 0.6030 0.7404
O ×16 at 0.6017 0.3511 0.5136
O ×16 at 0.6487 0.4788 0.6006
O ×16 at 0.8109 0.1902 0.8097
O ×16 at 0.8513 0.4793 0.9014
O ×16 at 0.5192 0.3885 0.6426
Volume 327.5 Å³ per formula unit, formation energy -1206 kcal/mol

LuCu2In
Space group Fm-3m (No. 225), 16 atoms in the conventional cell
Cell: a = 6.472 Å
Lu ×4 at 0.0000 0.0000 0.0000
In ×4 at 0.0000 0.0000 0.5000
Cu ×8 at 0.7500 0.2500 0.2500
Volume 67.8 Å³ per formula unit, formation energy -36 kcal/mol

AgMgLaCrO6
Space group Pc (No. 7), 20 atoms in the conventional cell
Cell: a = 5.398 Å, b = 5.687 Å, c = 9.371 Å, β = 125.13 °
La ×2 at 0.2508 0.8049 0.2464
Mg ×2 at 0.7092 0.3035 0.2031
Cr ×2 at 0.9834 0.7443 0.4959
Ag ×2 at 0.4855 0.7462 0.9947
O ×2 at 0.8534 0.3433 0.7683
O ×2 at 0.2712 0.4624 0.0929
O ×2 at 0.6678 0.5803 0.4710
O ×2 at 0.3717 0.0639 0.0572
O ×2 at 0.8155 0.0243 0.4330
O ×2 at 0.0913 0.8112 0.7375
Volume 117.7 Å³ per formula unit, formation energy -484 kcal/mol

Na5Mg2Nb2SiP5O24
Space group P1 (No. 1), 117 atoms in the conventional cell
Cell: a = 8.760 Å, b = 8.775 Å, c = 21.934 Å, α = 90.30 °, β = 90.48 °, γ = 119.86 °
Na: neighbours 6 to 8 O at 2.18–3.01 Å
Mg: neighbours 6 O at 1.92–2.21 Å
Nb: neighbours 6 O at 1.88–2.12 Å
Si: neighbours 4 O at 1.56–1.70 Å
P: neighbours 4 O at 1.47–1.61 Å
O: neighbours 0 to 1 P at 1.47–1.61 Å, 0 to 1 Nb at 1.88–2.12 Å, 0 to 1 Mg at 1.92–2.21 Å, 0 to 3 Na at 2.18–3.01 Å, 0 to 1 Si at 1.56–1.70 Å
Volume 487.3 Å³ per formula unit, formation energy -2442 kcal/mol

Sr2MnO4
Space group I4/mmm (No. 139), 14 atoms in the conventional cell
Cell: a = 3.778 Å, c = 12.429 Å
Sr ×4 at 0.0000 0.0000 0.6440
Mn ×2 at 0.5000 0.5000 0.5000
O ×4 at 0.0000 0.0000 0.8442
O ×4 at 0.0000 0.5000 0.0000
Volume 88.7 Å³ per formula unit, formation energy -445 kcal/mol

---

LiMn2OF3 polymorphs (±5 kJ/mol)

1) Pnma, 85.5 Å³ per formula unit, relative energy 31.1 kJ/mol
   Li: 1 O at 1.93 Å, 3 F at 2.01–2.07 Å
   Mn: 1 to 2 O at 2.00–2.01 Å, 4 to 5 F at 2.14–2.27 Å
   O: 1 Li at 1.93 Å, 3 Mn at 2.00–2.01 Å
   F: 1 Li at 2.01–2.07 Å, 3 Mn at 2.14–2.27 Å
2) P-3m1, 84.5 Å³ per formula unit, relative energy 9.6 kJ/mol
   Li: 1 O at 1.82 Å, 3 F at 1.97 Å
   Mn: 0 to 2 O at 1.99 Å, 4 to 6 F at 2.16–2.27 Å
   O: 1 Li at 1.82 Å, 3 Mn at 1.99 Å
   F: 1 Li at 1.97 Å, 3 Mn at 2.16–2.27 Å
3) Pnma, 82.2 Å³ per formula unit, relative energy 4.7 kJ/mol
   Li: 3 F at 1.80–1.88 Å, 1 O at 1.89 Å
   Mn: 1 to 2 O at 1.99–2.04 Å, 4 to 5 F at 2.16–2.27 Å
   O: 1 Li at 1.89 Å, 3 Mn at 1.99–2.04 Å
   F: 1 Li at 1.80–1.88 Å, 3 Mn at 2.16–2.27 Å
4) P4_3, 83.3 Å³ per formula unit, relative energy 23.9 kJ/mol
   Li: 1 O at 1.97 Å, 5 F at 2.04–2.18 Å
   Mn: 1 to 2 O at 1.93–2.03 Å, 3 to 4 F at 2.04–2.27 Å
   O: 3 Mn at 1.93–2.03 Å, 1 Li at 1.97 Å
   F: 2 to 3 Mn at 2.04–2.27 Å, 1 to 2 Li at 2.04–2.18 Å
5) Imm2, 83.4 Å³ per formula unit, relative energy 8.6 kJ/mol
   Li: 3 to 4 F at 1.85–2.00 Å, 0 to 1 O at 1.94 Å
   Mn: 1 to 3 O at 1.99–2.18 Å, 3 to 5 F at 2.00–2.30 Å
   O: 0 to 1 Li at 1.94 Å, 3 to 5 Mn at 1.99–2.18 Å
   F: 1 to 2 Li at 1.85–2.00 Å, 1 to 3 Mn at 2.00–2.30 Å
6) Pnma, 84.0 Å³ per formula unit, relative energy 0.0 kJ/mol
   Li: 1 O at 1.83 Å, 3 F at 1.92–1.93 Å
   Mn: 1 to 2 O at 2.00–2.03 Å, 4 to 5 F at 2.10–2.28 Å
   O: 1 Li at 1.83 Å, 3 Mn at 2.00–2.03 Å
   F: 1 Li at 1.92–1.93 Å, 3 Mn at 2.10–2.28 Å

---

Li5MnF8 polymorphs (±9 kJ/mol)

A) Immm, 137.0 Å³ per formula unit, relative energy 7.8 kJ/mol; a = 5.545 Å, b = 5.679 Å, c = 8.701 Å
   Li (0.250, 0.750, 0.750): 6 F at 1.99–2.18 Å
   Li (0.000, 0.500, 0.000): 6 F at 1.96 Å
   Mn (0.000, 0.000, 0.000): 6 F at 1.84–2.07 Å
   F (0.500, 0.000, 0.726): 5 Li at 1.96–2.00 Å
   F (0.729, 0.734, 0.500): 1 Mn at 1.84 Å, 3 Li at 1.97–2.18 Å
   F (0.000, 0.000, 0.763): 4 Li at 1.99 Å, 1 Mn at 2.07 Å

B) Cmmm, 136.8 Å³ per formula unit, relative energy 0.0 kJ/mol; a = 5.553 Å, b = 8.649 Å, c = 5.696 Å
   Li (0.750, 0.250, 0.734): 6 F at 1.94–2.17 Å
   Li (0.500, 0.000, 0.500): 6 F at 1.96 Å
   Mn (0.500, 0.000, 0.000): 6 F at 1.85–2.05 Å
   F (0.500, 0.773, 0.500): 5 Li at 1.94–1.96 Å
   F (0.500, 0.763, 0.000): 1 Mn at 2.05 Å, 4 Li at 2.06 Å
   F (0.272, 0.000, 0.236): 1 Mn at 1.85 Å, 3 Li at 1.96–2.17 Å